# Polymorphs of LaPtSb (calculated, ±7 meV/atom)

A) Pmma, 76.1 Å³ per formula unit, energy above the lowest 0 meV/atom; a = 4.943 Å, b = 3.976 Å, c = 7.746 Å
   La (0.250, 0.500, 0.782): 6 Pt at 2.99–3.37 Å, 6 Sb at 3.49–3.53 Å, 8 La at 3.98–5.02 Å
   Sb (0.250, 0.000, 0.406): 1 Pt at 2.60 Å, 2 Sb at 2.87 Å, 6 La at 3.49–3.53 Å
   Pt (0.750, 0.000, 0.929): 1 Sb at 2.60 Å, 2 Pt at 2.70 Å, 6 La at 2.99–3.37 Å
B) F-43m, 80.2 Å³ per formula unit, energy above the lowest 309 meV/atom; a = 6.846 Å
   La (0.250, 0.750, 0.250): 4 Sb at 2.96 Å, 6 Pt at 3.42 Å, 12 La at 4.84 Å
   Sb (0.000, 0.000, 0.000): 4 Pt at 2.96 Å, 4 La at 2.96 Å
   Pt (0.250, 0.250, 0.250): 4 Sb at 2.96 Å, 6 La at 3.42 Å

* * *

# Polymorphs of LaPu3 (±3 kJ/mol)

1) P6_3/mmc, 119.0 Å³ per formula unit, energy above the lowest 2.8 kJ/mol
   La: 12 Pu at 3.50 Å, 6 La at 4.92 Å
   Pu: 8 Pu at 3.36–3.64 Å, 4 La at 3.50 Å
2) I4/mmm, 118.1 Å³ per formula unit, energy above the lowest 0.0 kJ/mol
   La: 14 Pu at 3.47–4.91 Å, 4 La at 4.90 Å
   Pu: 6 La at 3.47–4.91 Å, 8 Pu at 3.47 Å
   Pu: 8 Pu at 3.47 Å, 4 La at 3.47 Å

* * *

# Polymorphs of LaReN3 (±0.8 kcal/mol)

A) Pm-3m, 60.9 Å³ per formula unit, relative energy 0.8 kcal/mol
   La: 12 N at 2.78 Å
   Re: 6 N at 1.97 Å
   N: 2 Re at 1.97 Å, 4 La at 2.78 Å
B) P2_1/c, 89.9 Å³ per formula unit, relative energy 17.9 kcal/mol
   La: 6 N at 2.38–2.81 Å
   Re: 5 N at 1.74–2.04 Å, 1 Re at 2.64 Å
   N: 1 Re at 1.74 Å, 2 La at 2.52–2.81 Å
   N: 2 Re at 2.03 Å, 2 La at 2.43–2.54 Å
   N: 2 Re at 1.96–2.00 Å, 2 La at 2.38–2.54 Å
C) R-3c, 60.7 Å³ per formula unit, relative energy 0.0 kcal/mol
   La: 12 N at 2.58–2.99 Å
   Re: 6 N at 1.98 Å
   N: 2 Re at 1.98 Å, 4 La at 2.58–2.99 Å

* * *

# Polymorphs of LaRh3Si2 (±4 kJ/mol)

1) Imma, 97.2 Å³ per formula unit, relative energy 0.0 kJ/mol
   La: 12 Rh at 3.13–3.54 Å, 6 Si at 3.19–3.34 Å, 2 La at 3.58 Å
   Si: 6 Rh at 2.41–2.46 Å, 3 La at 3.19–3.34 Å
   Rh: 4 Si at 2.41–2.43 Å, 5 Rh at 2.82–3.09 Å, 4 La at 3.13–3.54 Å
   Rh: 4 Si at 2.46 Å, 4 Rh at 2.82 Å, 4 La at 3.15–3.49 Å
2) P6/mmm, 98.1 Å³ per formula unit, relative energy 24.3 kJ/mol
   La: 6 Si at 3.22 Å, 12 Rh at 3.33 Å, 2 La at 3.64 Å
   Si: 6 Rh at 2.43 Å, 3 La at 3.22 Å
   Rh: 4 Si at 2.43 Å, 4 Rh at 2.79 Å, 4 La at 3.33 Å

* * *

# Polymorphs of LaRhSn2 (±7 meV/atom)

1) Cmcm, 94.1 Å³ per formula unit, energy above the lowest 0 meV/atom
   La: 4 Rh at 3.40 Å, 10 Sn at 3.48–3.67 Å, 6 La at 4.22–4.80 Å
   La: 9 Sn at 3.20–3.48 Å, 6 Rh at 3.43–3.52 Å, 4 La at 4.22–4.61 Å
   Sn: 2 Rh at 2.62 Å, 5 Sn at 2.80–3.31 Å, 5 La at 3.48–3.67 Å
   Sn: 2 Rh at 2.67 Å, 1 Sn at 2.80 Å, 6 La at 3.20–3.55 Å
   Sn: 3 Rh at 2.62–2.77 Å, 5 Sn at 3.07–3.39 Å, 4 La at 3.24–3.48 Å
   Rh: 5 Sn at 2.62–2.77 Å, 5 La at 3.40–3.52 Å
2) Cmcm, 96.3 Å³ per formula unit, energy above the lowest 20 meV/atom
   La: 10 Sn at 3.42–3.67 Å, 5 Rh at 3.46–3.89 Å, 6 La at 4.52–4.74 Å
   Sn: 1 Rh at 2.53 Å, 2 Sn at 2.81 Å, 6 La at 3.45–3.67 Å
   Sn: 4 Rh at 2.62 Å, 4 Sn at 3.22 Å, 4 La at 3.42–3.46 Å
   Rh: 5 Sn at 2.53–2.63 Å, 5 La at 3.46–3.89 Å

* * *

# Polymorphs of LaS (±0.3 kcal/mol)

1) Fm-3m, 49.6 Å³ per formula unit, energy above the lowest 0.0 kcal/mol; a = 5.832 Å
   La (0.500, 0.500, 0.500): 6 S at 2.92 Å
   S (0.000, 0.000, 0.000): 6 La at 2.92 Å

2) Pm-3m, 44.7 Å³ per formula unit, energy above the lowest 12.6 kcal/mol; a = 3.550 Å
   La (0.000, 0.000, 0.000): 8 S at 3.07 Å
   S (0.500, 0.500, 0.500): 8 La at 3.07 Å